# Average voltages against Li, lowest structures at 0 K (computed, ±0.6 V)

composition without Li: Ba14Cu20Y7O42
step: Ba14Cu20Y7O42 to LiBa14Cu20Y7O42
Li per unit of it: 0 to 1
voltage against Li metal (V): 4.18